Polymorphs of PuH4CP2O7 (computed, from a machine-learned potential, ±10 kJ/mol)

a) P-1, 161.0 Å³ per formula unit, energy above the lowest 1.3 kJ/mol; a = 8.632 Å, b = 8.681 Å, c = 9.521 Å, α = 71.2 °, β = 72.5 °, γ = 82.7 °
   Pu: 7 O at 2.19–2.52 Å
   P: 3 O at 1.52–1.53 Å, 1 C at 1.79 Å
   H: 0 to 1 C at 1.09 Å, 0 to 1 O at 0.97 Å
   C: 2 H at 1.09 Å, 2 P at 1.79 Å
   O: 0 to 1 P at 1.52–1.53 Å, 1 Pu at 2.19–2.52 Å, 0 to 2 H at 0.97 Å

b) Pbca, 166.2 Å³ per formula unit, energy above the lowest 0.0 kJ/mol; a = 8.581 Å, b = 11.253 Å, c = 13.769 Å
   Pu: 7 O at 2.20–2.42 Å
   P: 3 O at 1.51–1.53 Å, 1 C at 1.79 Å
   H: 0 to 1 C at 1.09 Å, 0 to 1 O at 0.97 Å
   C: 2 H at 1.09 Å, 2 P at 1.79 Å
   O: 0 to 1 P at 1.51–1.53 Å, 1 Pu at 2.20–2.42 Å, 0 to 2 H at 0.97 Å